## Polymorphs of Mg14YCr (calculated, ±7 meV/atom)

A) Amm2, 366.1 Å³ per formula unit, energy above the lowest 0 meV/atom
   Y: 2 Cr at 3.17 Å, 10 Mg at 3.19–3.25 Å
   Mg: 8 to 12 Mg at 3.07–3.30 Å, 0 to 2 Cr at 3.03–3.38 Å, 0 to 2 Y at 3.19–3.25 Å
   Cr: 10 Mg at 3.03–3.38 Å, 2 Y at 3.17 Å
B) P-6m2, 366.8 Å³ per formula unit, energy above the lowest 5 meV/atom
   Y: 12 Mg at 3.22 Å
   Mg: 10 to 12 Mg at 3.09–3.34 Å, 0 to 2 Y at 3.22 Å, 0 to 2 Cr at 3.06–3.22 Å
   Cr: 12 Mg at 3.06–3.22 Å

* * *

## Polymorphs of Mg14YCu

1) P-6m2, 360.0 Å³ per formula unit, relative energy 7 meV/atom
   Y: 12 Mg at 3.20–3.22 Å
   Mg: 10 to 12 Mg at 3.05–3.34 Å, 0 to 2 Y at 3.20–3.22 Å, 0 to 2 Cu at 2.98–3.20 Å
   Cu: 12 Mg at 2.98–3.20 Å
2) Amm2, 360.5 Å³ per formula unit, relative energy 0 meV/atom
   Y: 14 Mg at 3.13–4.07 Å, 2 Cu at 3.14 Å
   Mg: 8 to 12 Mg at 2.96–3.47 Å, 0 to 1 Cu at 2.79–3.05 Å, 0 to 2 Y at 3.13–4.07 Å
   Cu: 8 Mg at 2.79–3.05 Å, 2 Y at 3.14 Å

* * *

## Polymorphs of Mg14YFe

1) P-6m2, 360.6 Å³ per formula unit, relative energy 12 meV/atom
   Y: 12 Mg at 3.21–3.22 Å
   Mg: 10 to 12 Mg at 3.05–3.34 Å, 0 to 2 Y at 3.21–3.22 Å, 0 to 2 Fe at 2.99–3.21 Å
   Fe: 12 Mg at 2.99–3.21 Å

2) Amm2, 359.9 Å³ per formula unit, relative energy 0 meV/atom
   Y: 2 Fe at 3.12 Å, 10 Mg at 3.16–3.25 Å
   Mg: 8 to 12 Mg at 3.01–3.39 Å, 0 to 2 Fe at 2.93–3.48 Å, 0 to 2 Y at 3.16–3.25 Å
   Fe: 10 Mg at 2.93–3.48 Å, 2 Y at 3.12 Å

* * *

## Polymorphs of Mg14YHf (±10 kJ/mol)

a) Amm2, 372.9 Å³ per formula unit, relative energy 0.0 kJ/mol; a = 10.319 Å, b = 6.435 Å, c = 11.233 Å
   Y: 10 Mg at 3.22–3.25 Å, 2 Hf at 3.22 Å
   Hf: 10 Mg at 3.14–3.34 Å, 2 Y at 3.22 Å
   Mg: 8 to 12 Mg at 3.14–3.30 Å, 0 to 2 Hf at 3.14–3.34 Å, 0 to 2 Y at 3.22–3.25 Å

b) P-6m2, 371.6 Å³ per formula unit, relative energy 5.8 kJ/mol; a = 6.491 Å, c = 10.185 Å
   Y: 12 Mg at 3.21–3.25 Å
   Hf: 12 Mg at 3.10–3.25 Å
   Mg: 10 to 12 Mg at 3.11–3.34 Å, 0 to 2 Y at 3.21–3.25 Å, 0 to 2 Hf at 3.10–3.25 Å